Relaxed crystal structure (calculated, machine-learned potential, ±3 kJ/mol per atom)

### Sr4MgNi2Cl2O6
Space group P4mm (No. 99), 15 atoms in the conventional cell
Cell: a = 3.880 Å, c = 16.195 Å
Sr ×1 at 0.0000 0.0000 0.9562; neighbours 5 O at 2.20–2.82 Å
Sr ×1 at 0.5000 0.5000 0.1329; neighbours 8 O at 2.60–2.82 Å
Sr ×1 at 0.0000 0.0000 0.6051; neighbours 5 Cl at 2.84–2.89 Å, 4 O at 3.03 Å
Sr ×1 at 0.5000 0.5000 0.3322; neighbours 4 O at 2.45 Å, 5 Cl at 3.14–3.69 Å
Mg ×1 at 0.0000 0.0000 0.7740; neighbours 4 O at 1.98 Å
Ni ×1 at 0.5000 0.5000 0.7897; neighbours 5 O at 2.05 Å
Ni ×1 at 0.0000 0.0000 0.2190; neighbours 5 O at 1.97–2.06 Å
Cl ×1 at 0.5000 0.5000 0.5598; neighbours 5 Sr at 2.84–3.69 Å
Cl ×1 at 0.0000 0.0000 0.4267; neighbours 5 Sr at 2.89–3.14 Å
O ×2 at 0.0000 0.5000 0.7489; neighbours 2 Mg at 1.98 Å, 2 Ni at 2.05 Å, 2 Sr at 3.03 Å
O ×2 at 0.5000 0.0000 0.2394; neighbours 2 Ni at 1.97 Å, 4 Sr at 2.45–2.60 Å
O ×1 at 0.5000 0.5000 0.9170; neighbours 1 Ni at 2.06 Å, 4 Sr at 2.82 Å
O ×1 at 0.0000 0.0000 0.0921; neighbours 1 Ni at 2.06 Å, 5 Sr at 2.20–2.82 Å
Volume 243.8 Å³ per formula unit, formation energy -3282 kJ/mol